Relaxed crystal structures (calculated, ±0.04 eV per atom)

### CePr4O10
Space group R-3m (No. 166), 45 atoms in the conventional cell
Cell: a = 3.791 Å, c = 46.432 Å
Ce ×3; neighbours 8 O at 2.33 Å
Pr ×6; neighbours 8 O at 2.31 Å
Pr ×6; neighbours 8 O at 2.31 Å
O ×6; neighbours 3 Pr at 2.32 Å, 1 Ce at 2.34 Å
O ×6; neighbours 4 Pr at 2.31 Å
O ×6; neighbours 4 Pr at 2.31 Å
O ×6; neighbours 1 Pr at 2.32 Å, 3 Ce at 2.33 Å
O ×6; neighbours 4 Pr at 2.32 Å
Volume 192.6 Å³ per formula unit, formation energy -50.98 eV per formula unit
Same arrangement of atoms: CeU4O10, ZrU4O10

---

### CePuO3
Space group Cm (No. 8), 10 atoms in the conventional cell
Cell: a = 11.824 Å, b = 4.356 Å, c = 3.795 Å, β = 90.30 °
Ce ×2; neighbours 6 O at 2.36–2.47 Å
Pu ×2; neighbours 5 O at 2.21–2.31 Å
O ×2; neighbours 2 Pu at 2.30 Å, 2 Ce at 2.39 Å
O ×2; neighbours 2 Pu at 2.29 Å, 2 Ce at 2.47 Å
O ×2; neighbours 1 Pu at 2.21 Å, 2 Ce at 2.36 Å
Volume 97.7 Å³ per formula unit, formation energy -17.50 eV per formula unit

---

### Rb2CeO3
Space group C2/m (No. 12), 24 atoms in the conventional cell
Cell: a = 6.319 Å, b = 10.901 Å, c = 6.857 Å, β = 108.22 °
Rb ×2; neighbours 6 O at 2.69–3.08 Å
Rb ×2; neighbours 6 O at 2.77–2.79 Å
Rb ×4; neighbours 6 O at 2.71–3.13 Å
Ce ×4; neighbours 6 O at 2.28 Å
O ×4; neighbours 2 Ce at 2.28 Å, 4 Rb at 2.69–3.02 Å
O ×8; neighbours 2 Ce at 2.28 Å, 4 Rb at 2.71–3.13 Å
Volume 112.2 Å³ per formula unit, formation energy -15.78 eV per formula unit